Polymorphs of LiInN (calculated, ±7 meV/atom)

a) P2_1/c, 39.3 Å³ per formula unit, relative energy 0 meV/atom; a = 3.307 Å, b = 8.660 Å, c = 6.102 Å, β = 116.1 °
   Li (0.350, 0.416, 0.099): 3 N at 2.10–2.14 Å
   In (0.959, 0.361, 0.617): 3 N at 2.18–2.24 Å, 1 In at 2.88 Å
   N (0.684, 0.158, 0.386): 3 Li at 2.10–2.14 Å, 3 In at 2.18–2.24 Å
b) P-6m2, 45.8 Å³ per formula unit, relative energy 436 meV/atom; a = 3.579 Å, c = 4.130 Å
   Li (0.667, 0.333, 0.000): 3 N at 2.07 Å
   In (0.333, 0.667, 0.500): 2 N at 2.06 Å
   N (0.333, 0.667, 0.000): 2 In at 2.06 Å, 3 Li at 2.07 Å

* * *

Polymorphs of LiLa4Ho4O12 (±3 kcal/mol)

a) P1, 308.0 Å³ per formula unit, relative energy 3.8 kcal/mol
   Li: 4 O at 1.83–2.05 Å
   La: 8 O at 2.34–3.35 Å
   Ho: 6 O at 2.20–2.41 Å
   O: 2 Ho at 2.20–2.41 Å, 2 to 3 La at 2.34–3.35 Å, 0 to 1 Li at 1.83–2.05 Å
b) P1, 306.7 Å³ per formula unit, relative energy 0.0 kcal/mol
   Li: 4 O at 1.85–2.00 Å
   La: 8 O at 2.36–3.40 Å
   Ho: 6 O at 2.18–2.46 Å
   O: 2 Ho at 2.18–2.46 Å, 2 to 3 La at 2.36–3.40 Å, 0 to 1 Li at 1.85–2.00 Å